# Relaxed crystal structure (computed, machine-learned potential, ±3 kJ/mol per atom)

### Nb3Se5Br7
Space group P2_1/m (No. 11), 30 atoms in the conventional cell
Cell: a = 7.650 Å, b = 13.009 Å, c = 8.319 Å, β = 105.64 °
Nb ×4 at 0.0190 0.3928 0.0581
Nb ×2 at 0.3987 0.2500 0.4825
Se ×2 at 0.4224 0.2500 0.7594
Se ×4 at 0.2812 0.9713 0.1307
Se ×4 at 0.1947 0.4735 0.8582
Br ×4 at 0.1275 0.3858 0.4063
Br ×4 at 0.6135 0.3874 0.4583
Br ×2 at 0.2949 0.2500 0.1284
Br ×2 at 0.7997 0.2500 0.1384
Br ×2 at 0.9465 0.2500 0.8062
Volume 398.6 Å³ per formula unit, formation energy -1291 kJ/mol